# Relaxed crystal structures (computed, machine-learned potential, ±0.03 eV/atom)

Na3LuCl6
Space group Fm-3m (No. 225), 40 atoms in the conventional cell
Cell: a = 10.358 Å
Na ×8 at 0.7500 0.2500 0.7500
Na ×4 at 0.5000 0.5000 0.0000; neighbours 6 Cl at 2.63 Å
Lu ×4 at 0.0000 0.5000 0.0000; neighbours 6 Cl at 2.55 Å
Cl ×24 at 0.7458 0.0000 0.0000; neighbours 1 Lu at 2.55 Å, 1 Na at 2.63 Å
Volume 277.8 Å³ per formula unit, formation energy -2.178 eV/atom

LuNb6Cl13O3
Space group I4_122 (No. 98), 184 atoms in the conventional cell
Cell: a = 9.211 Å, c = 52.729 Å
Lu ×8 at 0.0000 0.0000 0.0939; neighbours 3 O at 2.10–2.13 Å, 2 Cl at 2.57 Å
Nb ×16 at 0.1403 0.0822 0.2170; neighbours 5 Cl at 2.43–2.58 Å
Nb ×16 at 0.1170 0.6892 0.0620; neighbours 1 O at 1.97 Å, 4 Cl at 2.44–2.61 Å, 1 Nb at 2.80 Å
Nb ×16 at 0.1239 0.0909 0.1607; neighbours 2 O at 1.95–2.01 Å, 3 Cl at 2.46–2.67 Å, 2 Nb at 2.80–2.83 Å
Cl ×8 at 0.2539 0.2500 0.1250; neighbours 2 Nb at 2.67 Å
Cl ×16 at 0.3132 0.1936 0.1881; neighbours 2 Nb at 2.43–2.46 Å
Cl ×16 at 0.2922 0.6165 0.0950; neighbours 2 Nb at 2.47 Å
Cl ×16 at 0.0192 0.1848 0.0287; neighbours 2 Nb at 2.43–2.45 Å
Cl ×16 at 0.3003 0.6293 0.0303; neighbours 2 Nb at 2.44 Å
Cl ×8 at 0.3252 0.3252 0.0000; neighbours 2 Nb at 2.58 Å
Cl ×8 at 0.0000 0.0000 0.2534; neighbours 2 Nb at 2.43 Å
Cl ×16 at 0.2333 0.5555 0.1809; neighbours 1 Lu at 2.57 Å, 1 Nb at 2.61 Å
O ×16 at 0.0122 0.2288 0.0880; neighbours 2 Nb at 1.95 Å, 1 Lu at 2.13 Å
O ×8 at 0.0000 0.0000 0.1337; neighbours 2 Nb at 2.01 Å, 1 Lu at 2.10 Å
Volume 559.2 Å³ per formula unit, formation energy -1.913 eV/atom

LuCl3O12
Space group R3c (No. 161), 96 atoms in the conventional cell
Cell: a = 8.037 Å, c = 23.958 Å
Lu ×6 at 0.6667 0.3333 0.3921; neighbours 9 O at 2.29–2.39 Å, 6 Cl at 2.98–3.60 Å
Cl ×18 at 0.9649 0.6562 0.5001; neighbours 4 O at 1.40–1.46 Å, 2 Lu at 2.98–3.60 Å
O ×18 at 0.8226 0.5753 0.4561; neighbours 1 Cl at 1.45 Å, 1 Lu at 2.29 Å
O ×18 at 0.0940 0.8586 0.4873; neighbours 1 Cl at 1.46 Å, 1 Lu at 2.38 Å
O ×18 at 0.1585 0.8876 0.3402; neighbours 1 Cl at 1.40 Å
O ×18 at 0.4603 0.9936 0.3841; neighbours 1 Cl at 1.46 Å, 1 Lu at 2.39 Å
Volume 223.4 Å³ per formula unit, formation energy -0.578 eV/atom

LuWClO4
Space group P-1 (No. 2), 14 atoms in the conventional cell
Cell: a = 5.874 Å, b = 6.475 Å, c = 6.828 Å, α = 73.81 °, β = 77.15 °, γ = 70.83 °
Lu ×2 at 0.2394 0.1999 0.8717; neighbours 5 O at 2.22–2.35 Å, 2 Cl at 2.67 Å
W ×2 at 0.3814 0.3557 0.2656; neighbours 4 O at 1.75–1.82 Å
Cl ×2 at 0.0004 0.0307 0.2313; neighbours 2 Lu at 2.67 Å
O ×2 at 0.3566 0.2516 0.5335; neighbours 1 W at 1.75 Å, 1 Lu at 2.22 Å
O ×2 at 0.4176 0.4754 0.8093; neighbours 1 W at 1.77 Å, 1 Lu at 2.25 Å
O ×2 at 0.9078 0.4809 0.8030; neighbours 1 W at 1.77 Å, 1 Lu at 2.22 Å
O ×2 at 0.4769 0.1288 0.1304; neighbours 1 W at 1.82 Å, 2 Lu at 2.23–2.35 Å
Volume 116.6 Å³ per formula unit, formation energy -2.762 eV/atom

---

# Mixtures of solids and their lowest-energy products at 0 K

10 LuCl3 + 21 Sc ⟶ 10 Lu + 3 Sc7Cl10   -23 ± 18 kcal/mol
PdI2 + 2 Hg ⟶ HgI2 + PdHg   -24 ± 2 kcal/mol
HoCl3 + Tl: no products of lower energy found
K2Se + Ho2Se3: no products of lower energy found

---

LuCl3 + CaCl2: no products of lower energy found
15 Rh2S3 + 15 U → 13 Rh + Rh17S15 + 15 US2   -5256 ± 300 kJ/mol
Bi2Se3 + 6 K → 2 Bi + 3 K2Se   -964 ± 40 kJ/mol

---

# LuH2ClO2 polymorphs (±7 meV/atom)

1) Pnma, 67.7 Å³ per formula unit, energy above the lowest 0 meV/atom; a = 12.593 Å, b = 3.490 Å, c = 6.164 Å
   Lu (0.553, 0.750, 0.750): 6 O at 2.27–2.35 Å, 2 Cl at 2.78 Å
   H (0.347, 0.750, 0.547): 1 O at 0.97 Å
   H (0.882, 0.250, 0.690): 1 O at 0.97 Å
   Cl (0.212, 0.250, 0.615): 2 Lu at 2.78 Å
   O (0.580, 0.250, 0.501): 1 H at 0.97 Å, 3 Lu at 2.28–2.35 Å
   O (0.953, 0.250, 0.630): 1 H at 0.97 Å, 3 Lu at 2.27–2.34 Å
2) P2_1/m, 67.9 Å³ per formula unit, energy above the lowest 1 meV/atom; a = 6.154 Å, b = 3.491 Å, c = 6.528 Å, β = 104.6 °
   Lu (0.279, 0.750, 0.107): 6 O at 2.27–2.35 Å, 2 Cl at 2.78 Å
   H (0.127, 0.250, 0.766): 1 O at 0.97 Å
   H (0.629, 0.250, 0.305): 1 O at 0.97 Å
   Cl (0.226, 0.250, 0.422): 2 Lu at 2.78 Å
   O (0.105, 0.250, 0.907): 1 H at 0.97 Å, 3 Lu at 2.27–2.34 Å
   O (0.542, 0.250, 0.160): 1 H at 0.97 Å, 3 Lu at 2.28–2.35 Å

---

# Relaxed crystal structure (±5 kJ/mol per atom)

LuCo5Si3
Space group P6_3/m (No. 176), 54 atoms in the conventional cell
Cell: a = 14.601 Å, c = 3.659 Å
Lu ×6 at 0.8996 0.6056 0.7500; neighbours 7 Si at 2.85–3.70 Å, 12 Co at 2.92–3.47 Å, 2 Lu at 3.66 Å
Co ×6 at 0.1483 0.7353 0.7500; neighbours 4 Si at 2.29–2.32 Å, 5 Co at 2.49–2.72 Å, 3 Lu at 2.92–3.15 Å
Co ×6 at 0.4663 0.9258 0.7500; neighbours 4 Si at 2.28–2.32 Å, 5 Co at 2.49–2.69 Å, 3 Lu at 2.98–3.13 Å
Co ×6 at 0.9727 0.8713 0.7500; neighbours 3 Si at 2.25–2.41 Å, 9 Co at 2.49–2.97 Å, 1 Lu at 3.47 Å
Co ×6 at 0.6529 0.4283 0.7500; neighbours 5 Si at 2.25–2.38 Å, 6 Co at 2.60–2.72 Å, 2 Lu at 3.22–3.27 Å
Co ×6 at 0.7824 0.7321 0.7500; neighbours 4 Si at 2.24–2.29 Å, 5 Co at 2.49–2.79 Å, 3 Lu at 3.03–3.08 Å
Si ×6 at 0.3181 0.7624 0.7500; neighbours 6 Co at 2.28–2.38 Å, 2 Si at 2.64 Å, 2 Lu at 2.86 Å
Si ×6 at 0.1328 0.8840 0.7500; neighbours 7 Co at 2.24–2.41 Å, 2 Lu at 2.90 Å
Si ×6 at 0.6306 0.5702 0.7500; neighbours 7 Co at 2.25–2.32 Å, 3 Lu at 2.85–3.70 Å
Volume 112.6 Å³ per formula unit, formation energy -509 kJ/mol

---

# MgLu2Cr2O8 polymorphs (±8 kJ/mol)

1) P1, 159.8 Å³ per formula unit, energy above the lowest 0.0 kJ/mol; a = 5.774 Å, b = 5.791 Å, c = 6.117 Å, α = 116.2 °, β = 103.7 °, γ = 106.4 °
   Lu: 8 O at 2.20–3.05 Å
   Mg: 6 O at 1.94–2.36 Å
   Cr: 4 O at 1.72–1.84 Å
   O: 1 Cr at 1.72–1.84 Å, 2 Lu at 2.20–3.05 Å, 0 to 1 Mg at 1.94–2.36 Å

2) C2, 161.8 Å³ per formula unit, energy above the lowest 19.3 kJ/mol; a = 6.245 Å, b = 10.007 Å, c = 6.038 Å, β = 121.0 °
   Lu: 8 O at 2.18–2.48 Å
   Mg: 6 O at 1.94–2.54 Å
   Cr: 4 O at 1.73–1.83 Å
   O: 1 Cr at 1.73–1.83 Å, 2 Lu at 2.18–2.48 Å, 0 to 1 Mg at 1.94–2.54 Å